## Crystal structure (computed, machine-learned potential, ±0.03 eV/atom)

### Li2MnV3O8
Space group R3 (No. 146), 42 atoms in the conventional cell
Cell: a = 5.839 Å, c = 14.607 Å
Li ×3 at 0.3333 0.6667 0.7904; neighbours 4 O at 1.96 Å
Li ×3 at 0.6667 0.3333 0.8378; neighbours 6 O at 2.04–2.12 Å
Mn ×3 at 0.0000 0.0000 0.8746; neighbours 4 O at 2.00–2.03 Å
V ×9 at 0.4684 0.9937 1.0000; neighbours 6 O at 1.74–2.11 Å
O ×3 at 0.3333 0.6667 0.9250; neighbours 1 Li at 1.96 Å, 3 V at 1.99 Å
O ×9 at 0.5296 0.5019 0.7388; neighbours 2 V at 1.74–2.11 Å, 2 Li at 1.98–2.12 Å
O ×9 at 0.8337 0.6378 0.9289; neighbours 2 V at 1.89–1.99 Å, 1 Mn at 2.00 Å, 1 Li at 2.04 Å
O ×3 at 0.0000 0.0000 0.7358; neighbours 3 V at 2.00 Å, 1 Mn at 2.03 Å
Volume 143.8 Å³ per formula unit, formation energy -2.441 eV/atom
Same arrangement of atoms: Li2CoTi3O8, Li2MnTi3O8, Li2NiTi3O8